## Crystal structures of Nd3Al (calculated, ±3 kJ/mol)

A) Pm-3m, 111.6 Å³ per formula unit, energy above the lowest 4.6 kJ/mol; a = 4.814 Å
   Nd (0.500, 0.000, 0.000): 14 Nd at 3.40–4.81 Å, 4 Al at 3.40 Å
   Al (0.500, 0.500, 0.500): 12 Nd at 3.40 Å
B) P6_3/mmc, 111.1 Å³ per formula unit, energy above the lowest 0.0 kJ/mol; a = 6.889 Å, c = 5.403 Å
   Nd (0.177, 0.354, 0.750): 14 Nd at 3.23–5.01 Å, 4 Al at 3.28–3.45 Å
   Al (0.667, 0.333, 0.750): 12 Nd at 3.28–3.45 Å


## Relaxed crystal structures (±0.05 eV per atom)

### Nd2Ni12As7
Space group P-6 (No. 174), 21 atoms in the conventional cell
Cell: a = 9.369 Å, c = 3.831 Å
Nd ×1; neighbours 9 As at 3.01–3.90 Å, 12 Ni at 3.14–3.27 Å, 2 Nd at 3.83 Å
Nd ×1; neighbours 9 As at 2.99–3.83 Å, 12 Ni at 3.08–3.71 Å, 2 Nd at 3.83 Å
Ni ×3; neighbours 4 As at 2.35–2.39 Å, 5 Ni at 2.54–3.03 Å, 3 Nd at 3.08–3.27 Å
Ni ×3; neighbours 4 As at 2.25–2.39 Å, 7 Ni at 2.54–2.80 Å, 1 Nd at 3.16 Å
Ni ×3; neighbours 4 As at 2.38–2.44 Å, 5 Ni at 2.66–2.76 Å, 3 Nd at 3.14–3.24 Å
Ni ×3; neighbours 5 As at 2.42–2.63 Å, 9 Ni at 2.66–3.03 Å, 1 Nd at 3.71 Å
As ×3; neighbours 7 Ni at 2.32–2.63 Å, 3 Nd at 2.99–3.90 Å
As ×3; neighbours 7 Ni at 2.38–2.44 Å, 3 Nd at 3.01–3.83 Å
As ×1; neighbours 9 Ni at 2.25–2.56 Å
Volume 291.2 Å³ per formula unit, formation energy -13.49 eV per formula unit
Same arrangement of atoms: Eu2Co12P7, Nd2Fe12P7, U2Ni12As7

### Na2Zn2S3
Space group C2/c (No. 15), 56 atoms in the conventional cell
Cell: a = 14.606 Å, b = 13.019 Å, c = 6.661 Å, β = 116.59 °
Na ×8; neighbours 5 S at 2.71–3.28 Å
Na ×4; neighbours 6 S at 2.84–2.95 Å
Na ×4; neighbours 6 S at 2.85–2.95 Å
Zn ×8; neighbours 4 S at 2.33–2.40 Å
Zn ×8; neighbours 4 S at 2.32–2.43 Å
S ×8; neighbours 3 Zn at 2.36–2.40 Å, 4 Na at 2.93–3.28 Å
S ×8; neighbours 3 Zn at 2.36–2.43 Å, 3 Na at 2.71–2.85 Å
S ×8; neighbours 2 Zn at 2.32 Å, 4 Na at 2.71–2.90 Å
Volume 141.6 Å³ per formula unit, formation energy -8.14 eV per formula unit


## Crystal structures of NdAs (±7 meV/atom)

1) Pm-3m, 47.4 Å³ per formula unit, relative energy 406 meV/atom; a = 3.618 Å
   Nd (0.500, 0.500, 0.500): 8 As at 3.13 Å, 6 Nd at 3.62 Å
   As (0.000, 0.000, 0.000): 8 Nd at 3.13 Å

2) Fm-3m, 53.0 Å³ per formula unit, relative energy 0 meV/atom; a = 5.962 Å
   Nd (0.000, 0.000, 0.000): 6 As at 2.98 Å, 12 Nd at 4.22 Å
   As (0.500, 0.000, 0.000): 6 Nd at 2.98 Å


## Crystal structures of NdNiAs (±0.5 kcal/mol)

1) P6_3/mmc, 57.3 Å³ per formula unit, energy above the lowest 0.0 kcal/mol; a = 4.102 Å, c = 15.738 Å
   Nd (0.000, 0.000, 0.750): 6 Ni at 3.05 Å, 6 As at 3.10 Å, 8 Nd at 3.93–4.10 Å
   Nd (0.000, 0.000, 0.500): 6 As at 3.06 Å, 6 Ni at 3.11 Å, 8 Nd at 3.93–4.10 Å
   Ni (0.667, 0.333, 0.628): 3 As at 2.37 Å, 6 Nd at 3.05–3.11 Å
   As (0.667, 0.333, 0.123): 3 Ni at 2.37 Å, 6 Nd at 3.06–3.10 Å

2) P-6m2, 57.5 Å³ per formula unit, energy above the lowest 0.6 kcal/mol; a = 4.090 Å, c = 3.971 Å
   Nd (0.333, 0.667, 0.500): 6 As at 3.09 Å, 6 Ni at 3.09 Å, 8 Nd at 3.97–4.09 Å
   Ni (0.000, 0.000, 0.000): 3 As at 2.36 Å, 6 Nd at 3.09 Å
   As (0.667, 0.333, 0.000): 3 Ni at 2.36 Å, 6 Nd at 3.09 Å